Relaxed crystal structures (calculated, machine-learned potential, ±1.2 kcal/mol per atom)

### C10H28Cl4P4Si
Space group P-1 (No. 2), 47 atoms in the conventional cell
Cell: a = 6.707 Å, b = 8.588 Å, c = 8.834 Å, α = 89.88 °, β = 89.42 °, γ = 87.20 °
Si ×1 at 0.0000 0.5000 0.5000; neighbours 4 Cl at 2.21 Å, 2 P at 2.34 Å
P ×2 at 0.8396 0.7103 0.3743; neighbours 3 C at 1.80 Å, 1 Si at 2.34 Å
P ×2 at 0.6096 0.8249 0.0915; neighbours 3 C at 1.83–1.86 Å
H ×2 at 0.8267 0.5858 0.1326; neighbours 1 C at 1.09 Å
H ×2 at 0.6002 0.5824 0.2351; neighbours 1 C at 1.09 Å
H ×2 at 0.0901 0.8929 0.4240; neighbours 1 C at 1.09 Å
H ×2 at 0.1159 0.8155 0.2391; neighbours 1 C at 1.09 Å
H ×2 at 0.9235 0.9613 0.2796; neighbours 1 C at 1.09 Å
H ×2 at 0.5241 0.7342 0.5062; neighbours 1 C at 1.09 Å
H ×2 at 0.7102 0.8395 0.5966; neighbours 1 C at 1.09 Å
H ×2 at 0.5962 0.9148 0.4274; neighbours 1 C at 1.09 Å
H ×2 at 0.5075 0.6251 0.9143; neighbours 1 C at 1.09 Å
H ×2 at 0.3162 0.6750 0.0492; neighbours 1 C at 1.09 Å
H ×2 at 0.3639 0.8025 0.8963; neighbours 1 C at 1.09 Å
H ×2 at 0.7566 0.9339 0.8678; neighbours 1 C at 1.09 Å
H ×2 at 0.9432 0.8825 0.0014; neighbours 1 C at 1.09 Å
H ×2 at 0.8410 0.7357 0.8886; neighbours 1 C at 1.09 Å
C ×2 at 0.7201 0.6569 0.2006; neighbours 2 H at 1.09 Å, 2 P at 1.81–1.86 Å
C ×2 at 0.0091 0.8601 0.3238; neighbours 3 H at 1.09 Å, 1 P at 1.81 Å
C ×2 at 0.6479 0.8097 0.4876; neighbours 3 H at 1.09 Å, 1 P at 1.80 Å
C ×2 at 0.4328 0.7207 0.9771; neighbours 3 H at 1.09 Å, 1 P at 1.83 Å
C ×2 at 0.8075 0.8448 0.9488; neighbours 3 H at 1.09 Å, 1 P at 1.84 Å
Cl ×2 at 0.8550 0.3279 0.3574; neighbours 1 Si at 2.21 Å
Cl ×2 at 0.7551 0.4897 0.6696; neighbours 1 Si at 2.22 Å
Volume 508.2 Å³ per formula unit, formation energy -343 kcal/mol

### TaH27C9P2Cl2
Space group C2/c (No. 15), 328 atoms in the conventional cell
Cell: a = 25.321 Å, b = 9.281 Å, c = 13.769 Å, β = 98.12 °
Ta ×8 at 0.1130 0.7041 0.0873; neighbours 3 C at 2.20–2.22 Å, 2 Cl at 2.45 Å, 2 P at 2.66 Å
P ×8 at 0.1048 0.9600 0.1725; neighbours 3 C at 1.81 Å, 1 Ta at 2.67 Å
P ×8 at 0.1730 0.5201 0.0034; neighbours 3 C at 1.82 Å, 1 Ta at 2.66 Å
H ×8 at 0.0883 0.5162 0.2253; neighbours 1 C at 1.10 Å
H ×8 at 0.1355 0.4199 0.1689; neighbours 1 C at 1.09 Å
H ×8 at 0.0681 0.4332 0.1109; neighbours 1 C at 1.09 Å
H ×8 at 0.0077 0.6208 0.0874; neighbours 1 C at 1.09 Å
H ×8 at 0.0086 0.8105 0.0856; neighbours 1 C at 1.09 Å
H ×8 at 0.0289 0.7156 0.1966; neighbours 1 C at 1.09 Å
H ×8 at 0.0898 0.6469 0.8788; neighbours 1 C at 1.09 Å
H ×8 at 0.0424 0.7544 0.9265; neighbours 1 C at 1.10 Å
H ×8 at 0.0410 0.5664 0.9426; neighbours 1 C at 1.09 Å
H ×8 at 0.0791 0.0652 0.3194; neighbours 1 C at 1.09 Å
H ×8 at 0.1107 0.8966 0.3428; neighbours 1 C at 1.09 Å
H ×8 at 0.0434 0.9024 0.2865; neighbours 1 C at 1.09 Å
H ×8 at 0.0174 0.0388 0.0966; neighbours 1 C at 1.09 Å
H ×8 at 0.0683 0.0904 0.0273; neighbours 1 C at 1.09 Å
H ×8 at 0.0593 0.1871 0.1354; neighbours 1 C at 1.09 Å
H ×8 at 0.1769 0.0996 0.1253; neighbours 1 C at 1.09 Å
H ×8 at 0.1966 0.0061 0.2365; neighbours 1 C at 1.09 Å
H ×8 at 0.1569 0.1642 0.2369; neighbours 1 C at 1.09 Å
H ×8 at 0.1029 0.3892 0.9020; neighbours 1 C at 1.09 Å
H ×8 at 0.1239 0.2988 0.0141; neighbours 1 C at 1.09 Å
H ×8 at 0.1641 0.2932 0.9175; neighbours 1 C at 1.09 Å
H ×8 at 0.2495 0.3640 0.0386; neighbours 1 C at 1.09 Å
H ×8 at 0.2182 0.3914 0.1452; neighbours 1 C at 1.09 Å
H ×8 at 0.2585 0.5283 0.1044; neighbours 1 C at 1.09 Å
H ×8 at 0.2323 0.6665 0.9221; neighbours 1 C at 1.09 Å
H ×8 at 0.1719 0.6298 0.8443; neighbours 1 C at 1.09 Å
H ×8 at 0.2216 0.4945 0.8658; neighbours 1 C at 1.09 Å
C ×8 at 0.1010 0.4911 0.1543; neighbours 3 H at 1.09 Å, 1 Ta at 2.22 Å
C ×8 at 0.0299 0.7152 0.1174; neighbours 3 H at 1.09 Å, 1 Ta at 2.20 Å
C ×8 at 0.0677 0.6586 0.9409; neighbours 3 H at 1.09 Å, 1 Ta at 2.21 Å
C ×8 at 0.0820 0.9559 0.2916; neighbours 3 H at 1.09 Å, 1 P at 1.81 Å
C ×8 at 0.0578 0.0809 0.1012; neighbours 3 H at 1.09 Å, 1 P at 1.82 Å
C ×8 at 0.1648 0.0686 0.1951; neighbours 3 H at 1.09 Å, 1 P at 1.81 Å
C ×8 at 0.1374 0.3595 0.9546; neighbours 3 H at 1.09 Å, 1 P at 1.82 Å
C ×8 at 0.2302 0.4430 0.0806; neighbours 3 H at 1.09 Å, 1 P at 1.82 Å
C ×8 at 0.2027 0.5841 0.8988; neighbours 3 H at 1.09 Å, 1 P at 1.82 Å
Cl ×8 at 0.1573 0.8750 0.9887; neighbours 1 Ta at 2.46 Å
Cl ×8 at 0.1914 0.7080 0.2140; neighbours 1 Ta at 2.45 Å
Volume 400.4 Å³ per formula unit, formation energy -239 kcal/mol